# Relaxed crystal structures (calculated, ±0.03 eV/atom)

AlF3
Space group Cmcm (No. 63), 48 atoms in the conventional cell
Cell: a = 6.896 Å, b = 11.894 Å, c = 7.061 Å
Al ×4 at 0.5000 0.0000 0.0000; neighbours 6 F at 1.79 Å
Al ×8 at 0.7500 0.7500 0.0000; neighbours 6 F at 1.79 Å
F ×8 at 0.7235 0.2719 0.7500; neighbours 2 Al at 1.79 Å
F ×4 at 0.5000 0.0257 0.2500; neighbours 2 Al at 1.79 Å
F ×16 at 0.3160 0.1051 0.9705; neighbours 2 Al at 1.79 Å
F ×8 at 0.5000 0.7137 0.5338; neighbours 2 Al at 1.79 Å
Volume 48.3 Å³ per formula unit, formation energy -3.915 eV/atom

---

AlF3
Space group P4/nmm (No. 129), 64 atoms in the conventional cell, origin choice 2
Cell: a = 10.151 Å, c = 7.154 Å
Al ×8 at 0.2500 0.5864 0.6716; neighbours 6 F at 1.76–1.80 Å
Al ×2 at 0.2500 0.2500 0.5875; neighbours 6 F at 1.76–1.82 Å
Al ×2 at 0.2500 0.2500 0.0907; neighbours 6 F at 1.77–1.85 Å
Al ×4 at 0.0000 0.0000 0.0000; neighbours 6 F at 1.78–1.86 Å
F ×4 at 0.2500 0.7500 0.7551; neighbours 2 Al at 1.76 Å
F ×8 at 0.8732 0.1268 0.5000; neighbours 2 Al at 1.80 Å
F ×8 at 0.2500 0.4236 0.5890; neighbours 2 Al at 1.76 Å
F ×8 at 0.6212 0.8788 0.9094; neighbours 2 Al at 1.85 Å
F ×16 at 0.4484 0.6224 0.1629; neighbours 2 Al at 1.78 Å
F ×2 at 0.7500 0.7500 0.1588; neighbours 2 Al at 1.78–1.82 Å
F ×2 at 0.7500 0.7500 0.6623; neighbours 2 Al at 1.77–1.79 Å
Volume 46.1 Å³ per formula unit, formation energy -3.903 eV/atom